Relaxed crystal structures (calculated, ±0.7 kcal/mol per atom)

K2SrTa2O7
Space group I4/mmm (No. 139), 24 atoms in the conventional cell
Cell: a = 3.968 Å, c = 21.630 Å
K ×4 at 0.5000 0.5000 0.3071; neighbours 9 O at 2.70–3.02 Å
Sr ×2 at 0.5000 0.5000 0.5000; neighbours 12 O at 2.74–2.81 Å
Ta ×4 at 0.5000 0.5000 0.0968; neighbours 6 O at 1.85–2.09 Å
O ×2 at 0.5000 0.5000 0.0000; neighbours 2 Ta at 2.09 Å, 4 Sr at 2.81 Å
O ×4 at 0.0000 0.0000 0.3178; neighbours 1 Ta at 1.85 Å, 5 K at 2.70–2.82 Å
O ×8 at 0.0000 0.5000 0.4124; neighbours 2 Ta at 1.99 Å, 2 Sr at 2.74 Å, 2 K at 3.02 Å
Volume 170.2 Å³ per formula unit, formation energy −839 kcal/mol

KSrTbWO6
Space group F-43m (No. 216), 40 atoms in the conventional cell
Cell: a = 8.281 Å
K ×4 at 0.0000 0.5000 0.5000; neighbours 12 O at 2.93 Å
Sr ×4 at 0.0000 0.0000 0.5000; neighbours 12 O at 2.93 Å
Tb ×4 at 0.2500 0.2500 0.7500; neighbours 6 O at 2.23 Å
W ×4 at 0.2500 0.2500 0.2500; neighbours 6 O at 1.91 Å
O ×24 at 0.0189 0.2500 0.2500; neighbours 1 W at 1.91 Å, 1 Tb at 2.23 Å, 2 Sr at 2.93 Å, 2 K at 2.93 Å
Volume 142.0 Å³ per formula unit, formation energy −675 kcal/mol